# Relaxed crystal structures (computed, from a machine-learned potential, ±0.03 eV/atom)

### CaAl2Si2O10
Space group P2_1/m (No. 11), 30 atoms in the conventional cell
Cell: a = 4.706 Å, b = 13.842 Å, c = 5.102 Å, β = 102.44 °
Ca ×2 at 0.0960 0.2500 0.6968; neighbours 8 O at 2.23–2.90 Å
Al ×2 at 0.0000 0.5000 0.5000; neighbours 6 O at 1.77–2.09 Å
Al ×2 at 0.5000 0.5000 0.0000; neighbours 6 O at 1.80–1.98 Å
Si ×4 at 0.6144 0.6583 0.7214; neighbours 5 O at 1.66–1.90 Å, 1 Si at 2.54 Å
O ×2 at 0.1558 0.2500 0.1426; neighbours 2 Si at 1.71 Å, 2 Ca at 2.23–2.90 Å
O ×4 at 0.5354 0.6291 0.0166; neighbours 1 Si at 1.68 Å, 1 Al at 1.80 Å, 1 Ca at 2.62 Å
O ×4 at 0.8543 0.8858 0.5575; neighbours 1 Si at 1.66 Å, 1 Al at 1.77 Å, 1 Ca at 2.32 Å
O ×4 at 0.9183 0.5145 0.0825; neighbours 1 O at 1.32 Å, 2 Al at 1.93–2.09 Å
O ×4 at 0.3912 0.5445 0.6218; neighbours 1 Si at 1.90 Å, 2 Al at 1.91–1.98 Å
O ×2 at 0.5893 0.2500 0.4576; neighbours 2 Si at 1.73 Å, 2 Ca at 2.43–2.85 Å
Volume 162.3 Å³ per formula unit, formation energy -2.482 eV/atom

---

### CaAl2Si2O10
Space group Cmcm (No. 63), 60 atoms in the conventional cell
Cell: a = 6.054 Å, b = 7.877 Å, c = 13.036 Å
Ca ×4 at 0.5000 0.8576 0.7500; neighbours 8 O at 2.35–3.06 Å
Al ×8 at 0.2500 0.2500 0.0000; neighbours 6 O at 1.83–2.05 Å
Si ×8 at 0.5000 0.4709 0.8649; neighbours 4 O at 1.60–1.65 Å
O ×4 at 0.5000 0.5589 0.7500; neighbours 2 Si at 1.65 Å, 1 Ca at 2.35 Å
O ×16 at 0.7840 0.8552 0.8761; neighbours 1 Si at 1.60 Å, 1 Al at 1.83 Å, 1 Ca at 2.38 Å
O ×8 at 0.5000 0.6336 0.9420; neighbours 1 Si at 1.63 Å, 2 Al at 1.92 Å, 1 Ca at 3.06 Å
O ×8 at 0.5000 0.0814 0.9690; neighbours 1 O at 1.52 Å, 2 Al at 2.05 Å
O ×4 at 0.5000 0.1684 0.7500; neighbours 1 Ca at 2.45 Å
Volume 155.4 Å³ per formula unit, formation energy -2.678 eV/atom

---

### Ca2Al2SiO8
Space group Cm (No. 8), 52 atoms in the conventional cell
Cell: a = 8.567 Å, b = 12.680 Å, c = 7.549 Å, β = 124.07 °
Ca ×4 at 0.3490 0.6674 0.9965; neighbours 7 O at 2.25–3.05 Å
Ca ×2 at 0.9987 0.0000 0.7219; neighbours 7 O at 2.35–3.00 Å
Ca ×2 at 0.2978 0.0000 0.2992; neighbours 7 O at 2.32–3.11 Å
Al ×4 at 0.3741 0.8769 0.7476; neighbours 4 O at 1.73–1.77 Å
Al ×4 at 0.6277 0.8760 0.2561; neighbours 4 O at 1.73–1.77 Å
Si ×4 at 0.4998 0.7482 0.5013; neighbours 4 O at 1.62 Å
O ×4 at 0.1249 0.8844 0.0140; neighbours 3 Ca at 2.32–2.39 Å
O ×2 at 0.4494 0.5000 0.0853; neighbours 1 O at 1.52 Å, 4 Ca at 2.25–3.00 Å
O ×2 at 0.2966 0.5000 0.8480; neighbours 1 O at 1.52 Å, 3 Ca at 2.32–2.40 Å
O ×4 at 0.0730 0.6445 0.0010; neighbours 2 Al at 1.73 Å, 2 Ca at 2.40–3.05 Å
O ×4 at 0.5075 0.7762 0.2973; neighbours 1 Si at 1.62 Å, 1 Al at 1.77 Å, 1 Ca at 2.33 Å
O ×4 at 0.2082 0.7804 0.7076; neighbours 1 Si at 1.62 Å, 1 Al at 1.77 Å, 1 Ca at 2.31 Å
O ×2 at 0.2679 0.0000 0.6908; neighbours 2 Al at 1.74 Å, 2 Ca at 2.45–3.11 Å
O ×4 at 0.8703 0.8559 0.4483; neighbours 1 Si at 1.62 Å, 1 Al at 1.76 Å, 1 Ca at 2.50 Å
O ×2 at 0.0746 0.5000 0.3072; neighbours 2 Al at 1.74 Å, 1 Ca at 2.34 Å
O ×4 at 0.9230 0.6477 0.5539; neighbours 1 Si at 1.62 Å, 1 Al at 1.76 Å, 1 Ca at 2.46 Å
Volume 169.8 Å³ per formula unit, formation energy -3.075 eV/atom

---

### Ca2AlSi4O12
Space group Pma2 (No. 28), 38 atoms in the conventional cell
Cell: a = 18.271 Å, b = 5.306 Å, c = 4.727 Å
Ca ×4 at 0.3454 0.7489 0.9905; neighbours 7 O at 2.15–2.78 Å
Al ×2 at 0.7500 0.7320 0.9895; neighbours 6 O at 1.79–1.96 Å
Si ×4 at 0.6314 0.7470 0.5007; neighbours 4 O at 1.57–1.69 Å
Si ×2 at 0.5000 0.0000 0.1967; neighbours 4 O at 1.60–1.63 Å
Si ×2 at 0.0000 0.5000 0.8121; neighbours 4 O at 1.60–1.63 Å
O ×4 at 0.5738 0.9691 0.3747; neighbours 2 Si at 1.60–1.69 Å, 1 Ca at 2.78 Å
O ×4 at 0.9260 0.5281 0.6341; neighbours 2 Si at 1.60–1.69 Å, 1 Ca at 2.68 Å
O ×4 at 0.6731 0.8766 0.7540; neighbours 1 Si at 1.58 Å, 1 Al at 1.95 Å, 1 Ca at 2.30 Å
O ×4 at 0.8289 0.6203 0.2417; neighbours 1 Si at 1.57 Å, 1 Al at 1.96 Å, 1 Ca at 2.31 Å
O ×2 at 0.7500 0.0438 0.1852; neighbours 1 Al at 1.90 Å, 2 Ca at 2.26 Å
O ×2 at 0.7500 0.4318 0.8179; neighbours 1 Al at 1.79 Å, 2 Ca at 2.15 Å
O ×4 at 0.4846 0.7503 0.0036; neighbours 2 Si at 1.63 Å, 1 Ca at 2.54 Å
Volume 229.1 Å³ per formula unit, formation energy -3.076 eV/atom